# K2NaMgVOF5 polymorphs (calculated, machine-learned potential, ±7 kJ/mol)

1) P1, 155.0 Å³ per formula unit, energy above the lowest 0.0 kJ/mol; a = 5.737 Å, b = 5.768 Å, c = 5.892 Å, α = 64.3 °, β = 85.3 °, γ = 63.1 °
   K: 7 F at 2.48–3.25 Å, 1 to 2 O at 2.71–2.94 Å
   Na: 4 F at 2.11–2.30 Å, 1 O at 2.23 Å
   Mg: 1 O at 1.91 Å, 4 F at 1.93–2.15 Å
   V: 5 F at 2.02–2.27 Å, 1 O at 2.03 Å
   O: 1 Mg at 1.91 Å, 1 V at 2.03 Å, 1 Na at 2.23 Å, 3 K at 2.71–2.94 Å
   F: 0 to 1 Mg at 1.93–2.15 Å, 1 V at 2.02–2.27 Å, 0 to 1 Na at 2.11–2.30 Å, 2 to 3 K at 2.48–3.25 Å

2) Cm, 175.7 Å³ per formula unit, energy above the lowest 148.2 kJ/mol; a = 8.395 Å, b = 9.730 Å, c = 6.009 Å, β = 134.3 °
   K: 1 O at 2.54 Å, 6 F at 2.64–3.41 Å
   Na: 5 F at 2.14–2.76 Å, 1 O at 2.19 Å
   Mg: 1 O at 1.84 Å, 3 F at 1.90–1.97 Å
   V: 1 O at 2.03 Å, 5 F at 2.09–2.13 Å
   O: 1 Mg at 1.84 Å, 1 V at 2.03 Å, 1 Na at 2.19 Å, 2 K at 2.54 Å
   F: 1 V at 2.09–2.13 Å, 2 to 3 K at 2.64–3.41 Å, 1 Na at 2.14–2.76 Å, 0 to 1 Mg at 1.90–1.97 Å

3) P1, 162.2 Å³ per formula unit, energy above the lowest 26.7 kJ/mol; a = 5.515 Å, b = 5.784 Å, c = 6.028 Å, α = 117.6 °, β = 93.4 °, γ = 103.8 °
   K: 5 to 7 F at 2.57–3.23 Å, 1 to 2 O at 2.70–3.03 Å
   Na: 1 O at 2.23 Å, 4 F at 2.26–2.36 Å
   Mg: 1 O at 1.95 Å, 5 F at 1.95–2.11 Å
   V: 1 O at 2.04 Å, 5 F at 2.08–2.16 Å
   O: 1 Mg at 1.95 Å, 1 V at 2.04 Å, 1 Na at 2.23 Å, 3 K at 2.70–3.03 Å
   F: 1 Mg at 1.95–2.11 Å, 1 V at 2.08–2.16 Å, 0 to 1 Na at 2.26–2.36 Å, 2 to 3 K at 2.57–3.23 Å